Relaxed crystal structures (computed, machine-learned potential, ±0.03 eV per atom)

NaLaHf2O6
Space group Fm-3m (No. 225), 40 atoms in the conventional cell
Cell: a = 8.162 Å
Na ×4; neighbours 12 O at 2.89 Å
La ×4; neighbours 12 O at 2.89 Å
Hf ×8; neighbours 6 O at 2.04 Å
O ×24; neighbours 2 Hf at 2.04 Å, 2 Na at 2.89 Å, 2 La at 2.89 Å
Volume 135.9 Å³ per formula unit, formation energy -34.58 eV per formula unit

Na2LaHfP3O12
Space group P1 (No. 1), 38 atoms in the conventional cell
Cell: a = 8.653 Å, b = 8.781 Å, c = 8.882 Å, α = 64.57 °, β = 65.04 °, γ = 64.59 °
Na ×1; neighbours 8 O at 2.34–3.02 Å
Na ×1; neighbours 7 O at 2.29–2.80 Å
Na ×1; neighbours 6 O at 2.22–3.02 Å
Na ×1; neighbours 7 O at 2.33–3.00 Å
La ×1; neighbours 7 O at 2.30–2.67 Å
La ×1; neighbours 7 O at 2.35–2.86 Å
Hf ×1; neighbours 6 O at 2.02–2.19 Å
Hf ×1; neighbours 6 O at 2.01–2.18 Å
P ×1; neighbours 4 O at 1.48–1.59 Å
P ×1; neighbours 4 O at 1.51–1.54 Å
P ×1; neighbours 4 O at 1.51–1.57 Å
P ×1; neighbours 4 O at 1.51–1.55 Å
P ×1; neighbours 4 O at 1.51–1.56 Å
P ×1; neighbours 4 O at 1.50–1.56 Å
O ×1; neighbours 1 P at 1.59 Å, 1 Hf at 2.15 Å, 1 La at 2.67 Å, 1 Na at 2.77 Å
O ×1; neighbours 1 P at 1.52 Å, 1 La at 2.30 Å, 1 Na at 2.37 Å
O ×1; neighbours 1 P at 1.51 Å, 1 La at 2.36 Å, 2 Na at 2.47–2.97 Å
O ×1; neighbours 1 P at 1.52 Å, 1 La at 2.35 Å, 1 Na at 2.37 Å
O ×1; neighbours 1 P at 1.51 Å, 1 Na at 2.33 Å, 1 La at 2.38 Å
O ×1; neighbours 1 P at 1.50 Å, 1 Na at 2.42 Å, 1 La at 2.43 Å
O ×1; neighbours 1 P at 1.55 Å, 1 Hf at 2.06 Å, 1 Na at 2.77 Å
O ×1; neighbours 1 P at 1.55 Å, 1 Hf at 2.02 Å
O ×1; neighbours 1 P at 1.56 Å, 1 Hf at 2.11 Å, 2 Na at 2.48–2.88 Å
O ×1; neighbours 1 P at 1.54 Å, 1 Hf at 2.01 Å
O ×1; neighbours 1 P at 1.57 Å, 1 Hf at 2.18 Å, 1 La at 2.86 Å, 1 Na at 3.02 Å
O ×1; neighbours 1 P at 1.48 Å, 2 Na at 2.22–2.32 Å
O ×1; neighbours 1 P at 1.52 Å, 2 Na at 2.32–3.00 Å, 1 La at 2.40 Å
O ×1; neighbours 1 P at 1.51 Å, 2 Na at 2.29–2.56 Å, 1 La at 2.46 Å
O ×1; neighbours 1 P at 1.51 Å, 1 La at 2.37 Å
O ×1; neighbours 1 P at 1.51 Å, 2 Na at 2.34–2.66 Å, 1 La at 2.39 Å
O ×1; neighbours 1 P at 1.52 Å, 1 Na at 2.33 Å, 1 La at 2.45 Å
O ×1; neighbours 1 P at 1.52 Å, 1 Na at 2.36 Å, 1 La at 2.43 Å
O ×1; neighbours 1 P at 1.58 Å, 1 Hf at 2.11 Å, 1 La at 2.62 Å
O ×1; neighbours 1 P at 1.54 Å, 1 Hf at 2.02 Å, 1 Na at 3.02 Å
O ×1; neighbours 1 P at 1.56 Å, 1 Hf at 2.19 Å, 2 Na at 2.39–2.42 Å
O ×1; neighbours 1 P at 1.55 Å, 1 Hf at 2.01 Å, 1 Na at 2.80 Å
O ×1; neighbours 1 P at 1.55 Å, 1 Hf at 2.06 Å, 1 Na at 2.43 Å
O ×1; neighbours 1 P at 1.56 Å, 1 Hf at 2.11 Å, 2 Na at 2.32–2.64 Å
Volume 263.3 Å³ per formula unit, formation energy -57.14 eV per formula unit

Na5La3HfP6O24
Space group P1 (No. 1), 117 atoms in the conventional cell
Cell: a = 9.214 Å, b = 9.224 Å, c = 22.023 Å, α = 89.95 °, β = 89.13 °, γ = 60.04 °
Na: neighbours 5 to 8 O at 2.18–3.02 Å
La: neighbours 6 to 9 O at 2.35–3.22 Å
Hf: neighbours 6 O at 2.01–2.17 Å
P: neighbours 4 O at 1.51–1.59 Å
O: neighbours 1 P at 1.51–1.59 Å, 0 to 2 La at 2.35–3.22 Å, 0 to 3 Na at 2.18–3.02 Å, 0 to 1 Hf at 2.01–2.17 Å
Volume 540.5 Å³ per formula unit, formation energy -117.20 eV per formula unit

NaLaHfP2SO12
Space group Cc (No. 9), 72 atoms in the conventional cell
Cell: a = 15.823 Å, b = 9.055 Å, c = 9.454 Å, β = 123.66 °
Na ×4; neighbours 6 O at 2.29–3.00 Å
La ×4; neighbours 6 O at 2.31–2.46 Å
Hf ×4; neighbours 6 O at 2.01–2.15 Å
P ×4; neighbours 4 O at 1.51–1.55 Å
P ×4; neighbours 4 O at 1.51–1.55 Å
S ×4; neighbours 4 O at 1.45–1.49 Å
O ×4; neighbours 1 P at 1.55 Å, 1 Hf at 2.01 Å
O ×4; neighbours 1 S at 1.49 Å, 1 Hf at 2.15 Å
O ×4; neighbours 1 P at 1.55 Å, 1 Hf at 2.09 Å, 1 Na at 2.54 Å
O ×4; neighbours 1 P at 1.51 Å, 1 La at 2.31 Å
O ×4; neighbours 1 P at 1.51 Å, 1 La at 2.32 Å, 1 Na at 2.40 Å
O ×4; neighbours 1 S at 1.45 Å, 1 La at 2.41 Å
O ×4; neighbours 1 P at 1.54 Å, 1 Hf at 2.02 Å, 1 Na at 3.00 Å
O ×4; neighbours 1 P at 1.55 Å, 1 Hf at 2.08 Å, 1 Na at 2.30 Å
O ×4; neighbours 1 S at 1.49 Å, 1 Hf at 2.12 Å
O ×4; neighbours 1 P at 1.52 Å, 1 Na at 2.29 Å, 1 La at 2.37 Å
O ×4; neighbours 1 S at 1.45 Å, 1 La at 2.46 Å
O ×4; neighbours 1 P at 1.52 Å, 1 La at 2.34 Å, 1 Na at 2.43 Å
Volume 281.9 Å³ per formula unit, formation energy -50.38 eV per formula unit